# Crystal structures (calculated, ±0.03 eV/atom)

### Mg14MnSiO16
Space group Pm (No. 6), 32 atoms in the conventional cell
Cell: a = 4.286 Å, b = 8.423 Å, c = 8.405 Å, β = 90.10 °
Mg ×1 at 0.0056 0.5000 0.0019
Mg ×1 at 0.0052 0.5000 0.4993
Mg ×1 at 0.4995 0.0000 0.7470
Mg ×1 at 0.5052 0.0000 0.2548
Mg ×1 at 0.5051 0.5000 0.7493
Mg ×1 at 0.5060 0.5000 0.2512
Mg ×2 at 0.5055 0.2512 0.0003
Mg ×2 at 0.5028 0.2497 0.4999
Mg ×2 at 0.0042 0.2571 0.7505
Mg ×2 at 0.0053 0.2487 0.2512
Mn ×1 at 0.0053 0.0000 0.9976
Si ×1 at 0.9795 0.0000 0.5149
O ×2 at 0.0056 0.2577 0.9981
O ×2 at 0.0080 0.2597 0.5031
O ×2 at 0.5054 0.2482 0.7489
O ×2 at 0.5066 0.2481 0.2514
O ×1 at 0.5058 0.0000 0.9948
O ×1 at 0.3612 0.0000 0.5007
O ×1 at 0.5055 0.5000 0.0002
O ×1 at 0.5066 0.5000 0.5004
O ×1 at 0.0027 0.0000 0.7394
O ×1 at 0.0087 0.0000 0.2404
O ×1 at 0.0052 0.5000 0.7511
O ×1 at 0.0060 0.5000 0.2502
Volume 303.5 Å³ per formula unit, formation energy -2.887 eV/atom

### Tm5TeSe4
Space group R-3m (No. 166), 30 atoms in the conventional cell
Cell: a = 4.121 Å, c = 50.599 Å
Tm ×6 at 0.0000 0.0000 0.7042
Tm ×6 at 0.3333 0.6667 0.7685
Tm ×3 at 0.6667 0.3333 0.8333
Te ×3 at 0.3333 0.6667 0.6667
Se ×6 at 0.6667 0.3333 0.9305
Se ×6 at 0.3333 0.6667 0.8657
Volume 248.0 Å³ per formula unit, formation energy -1.917 eV/atom
Same arrangement of atoms: CeU4N5, Mn4FeS5, Sm4EuS5, SrCd4S5

### Li3PdF6
Space group P1 (No. 1), 10 atoms in the conventional cell
Cell: a = 5.004 Å, b = 5.021 Å, c = 5.347 Å, α = 89.05 °, β = 62.86 °, γ = 61.26 °
Li ×1 at 0.5611 0.2430 0.6373
Li ×1 at 0.5779 0.6921 0.1104
Li ×1 at 0.0015 0.5007 0.4972
Pd ×1 at 0.9847 0.0055 0.0192
F ×1 at 0.8167 0.9179 0.7869
F ×1 at 0.4759 0.4147 0.3163
F ×1 at 0.1248 0.0916 0.2769
F ×1 at 0.8195 0.7701 0.2700
F ×1 at 0.1212 0.2699 0.7919
F ×1 at 0.5167 0.5945 0.7940
Volume 101.2 Å³ per formula unit, formation energy -2.423 eV/atom

### Li4Mn3SbP4O16
Space group P1 (No. 1), 28 atoms in the conventional cell
Cell: a = 4.773 Å, b = 6.066 Å, c = 11.146 Å, α = 97.71 °, β = 97.70 °, γ = 90.43 °
Li ×1 at 0.9632 0.2040 0.9999
Li ×1 at 0.9024 0.7157 0.0276
Li ×1 at 0.5894 0.8263 0.4967
Li ×1 at 0.5774 0.2996 0.4767
Mn ×1 at 0.9873 0.0141 0.2817
Mn ×1 at 0.4041 0.8906 0.8160
Mn ×1 at 0.4668 0.4980 0.2207
Sb ×1 at 0.0099 0.5087 0.7182
P ×1 at 0.9590 0.5406 0.3974
P ×1 at 0.5253 0.4147 0.9245
P ×1 at 0.3657 0.9646 0.1017
P ×1 at 0.1833 0.0809 0.5681
O ×1 at 0.8679 0.5729 0.5269
O ×1 at 0.8043 0.3225 0.3317
O ×1 at 0.8089 0.7247 0.3314
O ×1 at 0.8655 0.0746 0.5564
O ×1 at 0.6846 0.9618 0.1077
O ×1 at 0.6360 0.1941 0.8678
O ×1 at 0.6272 0.6180 0.8684
O ×1 at 0.6657 0.4550 0.0586
O ×1 at 0.2060 0.9324 0.9701
O ×1 at 0.2461 0.7799 0.1658
O ×1 at 0.2553 0.1837 0.1650
O ×1 at 0.1996 0.4088 0.9087
O ×1 at 0.2751 0.5382 0.3945
O ×1 at 0.3331 0.9028 0.6367
O ×1 at 0.2978 0.3156 0.6378
O ×1 at 0.2932 0.0574 0.4433
Volume 316.8 Å³ per formula unit, formation energy -2.424 eV/atom


# Crystal structures (±0.05 eV/atom)

Sm4Pd10In21
Space group C2/m (No. 12), 70 atoms in the conventional cell
Cell: a = 22.813 Å, b = 4.437 Å, c = 17.047 Å, β = 124.54 °
Sm ×4; neighbours 11 In at 3.13–3.86 Å, 7 Pd at 3.32–4.02 Å, 2 Sm at 4.44 Å
Sm ×4; neighbours 11 In at 3.13–3.82 Å, 7 Pd at 3.26–4.06 Å, 2 Sm at 4.44 Å
In ×4; neighbours 3 Pd at 2.69–2.84 Å, 7 In at 2.92–3.40 Å, 2 Sm at 3.13 Å
In ×4; neighbours 3 Pd at 2.72–2.84 Å, 7 In at 2.96–3.42 Å, 2 Sm at 3.13 Å
In ×4; neighbours 5 Pd at 2.76–2.83 Å, 6 In at 3.12–3.32 Å, 2 Sm at 3.50–3.51 Å
In ×4; neighbours 4 Pd at 2.67–2.74 Å, 5 In at 3.05–3.13 Å, 1 Sm at 3.27 Å
In ×4; neighbours 4 Pd at 2.73–2.82 Å, 5 In at 3.12–3.20 Å, 3 Sm at 3.25–3.44 Å
In ×4; neighbours 4 Pd at 2.74–2.78 Å, 5 In at 3.09–3.18 Å, 3 Sm at 3.26–3.45 Å
In ×4; neighbours 4 Pd at 2.78–3.15 Å, 6 In at 2.93–3.17 Å, 1 Sm at 3.36 Å
In ×2; neighbours 4 Pd at 2.75 Å, 8 In at 2.92–3.18 Å
In ×4; neighbours 3 Pd at 2.72–2.75 Å, 6 In at 3.00–3.46 Å, 3 Sm at 3.22–3.36 Å
In ×4; neighbours 3 Pd at 2.74 Å, 6 In at 2.98–3.36 Å, 3 Sm at 3.25–3.38 Å
In ×4; neighbours 3 Pd at 2.63–2.81 Å, 10 In at 3.18–3.46 Å, 2 Sm at 3.82–3.86 Å
Pd ×4; neighbours 7 In at 2.67–2.83 Å, 1 Pd at 3.09 Å, 2 Sm at 3.26 Å
Pd ×4; neighbours 7 In at 2.72–2.81 Å, 1 Pd at 3.09 Å, 3 Sm at 3.32–4.02 Å
Pd ×4; neighbours 8 In at 2.70–3.15 Å, 3 Sm at 3.38–4.06 Å
Pd ×4; neighbours 7 In at 2.63–2.76 Å, 4 Sm at 3.33–4.00 Å
Pd ×4; neighbours 9 In at 2.75–2.84 Å, 1 Pd at 3.26 Å, 2 Sm at 3.98 Å
Volume 710.7 Å³ per formula unit, formation energy -0.684 eV/atom

---

MgSm4H4O8
Space group Cm (No. 8), 34 atoms in the conventional cell
Cell: a = 24.138 Å, b = 3.654 Å, c = 5.334 Å, β = 101.52 °
Sm ×2; neighbours 6 O at 2.26–3.18 Å
Sm ×2; neighbours 6 O at 2.27–2.46 Å
Sm ×2; neighbours 7 O at 2.26–3.02 Å
Sm ×2; neighbours 6 O at 2.25–3.05 Å
Mg ×2; neighbours 3 O at 1.99–2.11 Å
H ×2; neighbours 1 O at 0.98 Å
H ×2; neighbours 1 O at 0.98 Å
H ×2; neighbours 1 O at 0.98 Å
H ×2; neighbours 1 O at 0.98 Å
O ×2; neighbours 1 H at 0.98 Å, 1 Mg at 1.99 Å, 2 Sm at 2.45 Å
O ×2; neighbours 3 Sm at 2.25–2.27 Å
O ×2; neighbours 3 Sm at 2.26 Å
O ×2; neighbours 1 H at 0.98 Å, 4 Sm at 2.37–3.18 Å
O ×2; neighbours 1 H at 0.98 Å, 4 Sm at 2.46–3.05 Å
O ×2; neighbours 1 Mg at 2.11 Å, 3 Sm at 2.28 Å
O ×2; neighbours 3 Sm at 2.26 Å
O ×2; neighbours 1 H at 0.98 Å, 1 Mg at 2.08 Å, 3 Sm at 2.45–3.02 Å
Volume 230.5 Å³ per formula unit, formation energy -2.556 eV/atom

---

ZnGe
Space group P2_1/m (No. 11), 16 atoms in the conventional cell
Cell: a = 5.986 Å, b = 7.883 Å, c = 6.353 Å, β = 101.55 °
Zn ×2; neighbours 5 Ge at 2.45–2.74 Å, 3 Zn at 2.87–2.95 Å
Zn ×2; neighbours 3 Ge at 2.53–2.60 Å, 5 Zn at 2.66–2.95 Å
Zn ×4; neighbours 4 Ge at 2.54–2.85 Å, 4 Zn at 2.66–2.87 Å
Ge ×2; neighbours 1 Zn at 2.45 Å, 3 Ge at 2.47–2.50 Å
Ge ×2; neighbours 1 Ge at 2.47 Å, 5 Zn at 2.53–2.59 Å
Ge ×4; neighbours 2 Ge at 2.50–2.70 Å, 5 Zn at 2.59–2.85 Å
Volume 36.7 Å³ per formula unit, formation energy 0.166 eV/atom